## PrT2O6 in Pmn2_1 (No. 31): T = Mn, Fe, Co and Ni (computed, from a machine-learned potential, ±0.03 eV/atom)

| compound | a (Å) | b (Å) | c (Å) | volume per formula unit (Å³) | T–O distance (Å) | energy of formation (eV/atom) |
| --- | --- | --- | --- | --- | --- | --- |
| PrMn2O6 | 7.315 | 5.243 | 5.095 | 97.7 | 1.85 | -2.131 |
| PrFe2O6 | 7.398 | 5.224 | 5.229 | 101.0 | 1.85 | -1.786 |
| PrCo2O6 | 7.223 | 5.245 | 4.962 | 94.0 | 1.82 | -1.483 |
| PrNi2O6 | 7.223 | 5.218 | 5.014 | 94.5 | 1.85 | -1.329 |